# Crystal structures (calculated, ±0.07 eV/atom)

PaRh3
Space group Pm-3m (No. 221), 4 atoms in the conventional cell
Cell: a = 4.008 Å
Pa ×1 at 0.5000 0.5000 0.5000; neighbours 12 Rh at 2.83 Å, 6 Pa at 4.01 Å
Rh ×3 at 0.0000 0.5000 0.0000; neighbours 4 Pa at 2.83 Å, 8 Rh at 2.83 Å
Volume 64.4 Å³ per formula unit, formation energy -0.908 eV/atom
Same arrangement of atoms: NdGa3, SmIn3, YbMn3, NpTi3

PaRh2Zn
Space group Fm-3m (No. 225), 16 atoms in the conventional cell
Cell: a = 6.492 Å
Pa ×4 at 0.5000 0.0000 0.5000; neighbours 8 Rh at 2.81 Å, 6 Zn at 3.25 Å, 12 Pa at 4.59 Å
Zn ×4 at 0.0000 0.0000 0.5000; neighbours 8 Rh at 2.81 Å, 6 Pa at 3.25 Å
Rh ×8 at 0.7500 0.2500 0.2500; neighbours 4 Zn at 2.81 Å, 4 Pa at 2.81 Å, 6 Rh at 3.25 Å
Volume 68.4 Å³ per formula unit, formation energy -0.673 eV/atom
Same arrangement of atoms: HoScRu2, YbPrRh2, SmAg2Sn, YbPd2Cu

PaRu2Sn
Space group Fm-3m (No. 225), 16 atoms in the conventional cell
Cell: a = 6.637 Å
Pa ×4 at 0.0000 0.0000 0.0000; neighbours 8 Ru at 2.87 Å, 6 Sn at 3.32 Å, 12 Pa at 4.69 Å
Sn ×4 at 0.0000 0.5000 0.0000; neighbours 8 Ru at 2.87 Å, 6 Pa at 3.32 Å
Ru ×8 at 0.7500 0.7500 0.7500; neighbours 4 Sn at 2.87 Å, 4 Pa at 2.87 Å, 6 Ru at 3.32 Å
Volume 73.1 Å³ per formula unit, formation energy -0.452 eV/atom
Same arrangement of atoms: HfCo2Zn, YbPd2Zn, DyYRh2, TmThOs2

PaRu2Zn
Space group Fm-3m (No. 225), 16 atoms in the conventional cell
Cell: a = 6.437 Å
Pa ×4 at 0.5000 0.0000 0.5000; neighbours 8 Ru at 2.79 Å, 6 Zn at 3.22 Å, 12 Pa at 4.55 Å
Zn ×4 at 0.5000 0.5000 0.5000; neighbours 8 Ru at 2.79 Å, 6 Pa at 3.22 Å
Ru ×8 at 0.2500 0.7500 0.2500; neighbours 4 Pa at 2.79 Å, 4 Zn at 2.79 Å, 6 Ru at 3.22 Å
Volume 66.7 Å³ per formula unit, formation energy -0.398 eV/atom
Same arrangement of atoms: YbThRh2, LaAg2Cd, TbPmIr2, SmDyRh2

PaS3
Space group Cmcm (No. 63), 16 atoms in the conventional cell
Cell: a = 4.962 Å, b = 13.198 Å, c = 4.706 Å
Pa ×4 at 0.0000 0.3713 0.7500; neighbours 10 S at 2.75–3.10 Å
S ×4 at 0.0000 0.2189 0.2500; neighbours 4 Pa at 2.75–3.10 Å
S ×8 at 0.7430 0.4365 0.2500; neighbours 1 S at 2.41 Å, 3 Pa at 2.81–2.84 Å
Volume 77.0 Å³ per formula unit, formation energy -1.437 eV/atom

Pa2SbTe
Space group Fm-3m (No. 225), 16 atoms in the conventional cell
Cell: a = 7.404 Å
Pa ×8 at 0.2500 0.2500 0.7500; neighbours 4 Te at 3.21 Å, 4 Sb at 3.21 Å, 6 Pa at 3.70 Å
Sb ×4 at 0.0000 0.0000 0.0000; neighbours 8 Pa at 3.21 Å
Te ×4 at 0.5000 0.5000 0.5000; neighbours 8 Pa at 3.21 Å
Volume 101.5 Å³ per formula unit, formation energy -0.861 eV/atom
Same arrangement of atoms: MgAc2Tl, Sc2PdZn, Dy2HgTl, Ho2PtCu